# Relaxed crystal structure (calculated, from a machine-learned potential, ±0.7 kcal/mol per atom)

KNi3P3O11
Space group P2_1/c (No. 14), 72 atoms in the conventional cell
Cell: a = 9.796 Å, b = 9.339 Å, c = 10.001 Å, β = 119.94 °
K ×4 at 0.0834 0.2358 0.0822; neighbours 12 O at 2.75–3.38 Å
Ni ×4 at 0.2374 0.6287 0.8764; neighbours 6 O at 2.04–2.14 Å
Ni ×4 at 0.4047 0.1314 0.8975; neighbours 6 O at 1.99–2.20 Å
Ni ×4 at 0.4152 0.6315 0.2363; neighbours 6 O at 2.02–2.13 Å
P ×4 at 0.3967 0.3380 0.0684; neighbours 4 O at 1.51–1.59 Å
P ×4 at 0.2697 0.9264 0.0770; neighbours 4 O at 1.49–1.59 Å
P ×4 at 0.0976 0.9406 0.7466; neighbours 4 O at 1.49–1.64 Å
O ×4 at 0.5525 0.2701 0.0836; neighbours 1 P at 1.59 Å, 3 Ni at 2.11–2.13 Å
O ×4 at 0.3917 0.5009 0.0653; neighbours 1 P at 1.52 Å, 2 Ni at 2.02–2.10 Å
O ×4 at 0.2653 0.2714 0.9230; neighbours 1 P at 1.51 Å, 1 Ni at 2.00 Å, 2 K at 2.94 Å
O ×4 at 0.4028 0.2754 0.2154; neighbours 1 P at 1.56 Å, 2 Ni at 2.01–2.09 Å, 1 K at 2.75 Å
O ×4 at 0.2407 0.9794 0.2011; neighbours 1 P at 1.49 Å, 1 Ni at 2.04 Å, 1 K at 2.77 Å
O ×4 at 0.4181 0.9968 0.0841; neighbours 1 P at 1.56 Å, 3 Ni at 2.04–2.20 Å
O ×4 at 0.2705 0.7637 0.0632; neighbours 1 P at 1.53 Å, 2 Ni at 2.02–2.14 Å, 1 K at 3.02 Å
O ×4 at 0.1256 0.9803 0.9181; neighbours 2 P at 1.59–1.64 Å, 2 K at 2.87–3.04 Å
O ×4 at 0.9557 0.0248 0.6373; neighbours 1 P at 1.49 Å, 1 Ni at 2.07 Å, 2 K at 2.75–3.38 Å
O ×4 at 0.0853 0.7804 0.7327; neighbours 1 P at 1.50 Å, 1 Ni at 2.04 Å, 2 K at 2.76–3.04 Å
O ×4 at 0.2489 0.9915 0.7499; neighbours 1 P at 1.54 Å, 2 Ni at 1.99–2.05 Å, 1 K at 3.04 Å
Volume 198.2 Å³ per formula unit, formation energy −915 kcal/mol